Relaxed crystal structure (computed, from a machine-learned potential, ±0.05 eV per atom)

Li2H9B2N
Space group Pbca (No. 61), 112 atoms in the conventional cell
Cell: a = 7.180 Å, b = 9.236 Å, c = 13.646 Å
Li ×8 at 0.6234 0.7098 0.2193; neighbours 2 H at 1.96 Å, 1 N at 1.98 Å, 1 B at 2.58 Å
Li ×8 at 0.6040 0.3573 0.0509; neighbours 2 H at 1.95–1.98 Å, 2 B at 2.36–2.45 Å
B ×8 at 0.6218 0.3864 0.2271; neighbours 3 H at 1.23 Å, 1 N at 1.53 Å
B ×8 at 0.8215 0.1541 0.0366; neighbours 4 H at 1.21 Å, 3 Li at 2.36–2.58 Å
H ×8 at 0.7277 0.5223 0.3371; neighbours 1 N at 1.02 Å
H ×8 at 0.5043 0.5222 0.3351; neighbours 1 N at 1.02 Å
H ×8 at 0.6370 0.2729 0.2746; neighbours 1 B at 1.24 Å, 2 Li at 1.96 Å
H ×8 at 0.4795 0.3752 0.1776; neighbours 1 B at 1.23 Å, 1 Li at 1.95 Å
H ×8 at 0.7550 0.3911 0.1704; neighbours 1 B at 1.23 Å, 1 Li at 1.98 Å
H ×8 at 0.8136 0.0430 0.9884; neighbours 1 B at 1.22 Å
H ×8 at 0.8165 0.2563 0.9796; neighbours 1 B at 1.22 Å
H ×8 at 0.9690 0.1592 0.0817; neighbours 1 B at 1.23 Å
H ×8 at 0.6919 0.1566 0.0936; neighbours 1 B at 1.21 Å
N ×8 at 0.6174 0.5234 0.2905; neighbours 2 H at 1.02 Å, 1 B at 1.53 Å, 1 Li at 1.98 Å
Volume 113.1 Å³ per formula unit, formation energy -5.59 eV per formula unit


Relaxed crystal structures (±1.2 kcal/mol per atom)

### NaLiHB3SiO8
Space group P2_1/c (No. 14), 60 atoms in the conventional cell
Cell: a = 6.713 Å, b = 13.751 Å, c = 7.638 Å, β = 124.12 °
Na ×4 at 0.0278 0.4922 0.7445; neighbours 6 O at 2.24–2.70 Å
Li ×4 at 0.4592 0.1992 0.1294; neighbours 4 O at 1.87–2.01 Å
Si ×4 at 0.9582 0.2479 0.7941; neighbours 4 O at 1.61–1.63 Å
B ×4 at 0.5350 0.5054 0.7847; neighbours 3 O at 1.36–1.39 Å
B ×4 at 0.2336 0.1512 0.6862; neighbours 4 O at 1.44–1.49 Å
B ×4 at 0.3170 0.8499 0.0814; neighbours 4 O at 1.44–1.50 Å
H ×4 at 0.6879 0.3850 0.9470; neighbours 1 O at 0.97 Å
O ×4 at 0.2737 0.7834 0.2067; neighbours 1 B at 1.47 Å, 1 Si at 1.61 Å, 1 Li at 1.90 Å
O ×4 at 0.8117 0.7779 0.4763; neighbours 1 B at 1.47 Å, 1 Si at 1.61 Å, 1 Li at 1.87 Å
O ×4 at 0.9710 0.6536 0.7905; neighbours 1 B at 1.48 Å, 1 Si at 1.63 Å, 1 Na at 2.31 Å
O ×4 at 0.3167 0.5467 0.6448; neighbours 2 B at 1.36–1.50 Å, 2 Na at 2.56–2.60 Å
O ×4 at 0.5304 0.4085 0.8349; neighbours 1 H at 0.97 Å, 1 B at 1.39 Å, 1 Li at 2.01 Å
O ×4 at 0.5455 0.6729 0.6150; neighbours 2 B at 1.44 Å, 1 Li at 1.88 Å
O ×4 at 0.1225 0.8422 0.8579; neighbours 1 B at 1.46 Å, 1 Si at 1.62 Å, 1 Na at 2.24 Å
O ×4 at 0.2482 0.0510 0.6200; neighbours 2 B at 1.36–1.49 Å, 2 Na at 2.45–2.70 Å
Volume 145.9 Å³ per formula unit, formation energy -915 kcal/mol

---

### LiNiH6BP2O11
Space group P6_122 (No. 178), 132 atoms in the conventional cell
Cell: a = 9.294 Å, c = 15.686 Å
Li ×6 at 0.4690 0.2345 0.0833; neighbours 5 O at 1.95–2.15 Å
Ni ×6 at 0.1125 0.5563 0.0833; neighbours 6 O at 2.03–2.10 Å
B ×6 at 0.7010 0.8505 0.0833; neighbours 4 O at 1.45–1.47 Å
P ×12 at 0.1735 0.7844 0.2474; neighbours 4 O at 1.50–1.57 Å
H ×12 at 0.4313 0.1211 0.9054; neighbours 1 O at 0.97 Å
H ×12 at 0.1197 0.9643 0.8740; neighbours 1 O at 0.96 Å
H ×12 at 0.5932 0.1892 0.9572; neighbours 1 O at 0.98 Å
O ×12 at 0.1788 0.7641 0.3462; neighbours 1 B at 1.47 Å, 1 P at 1.57 Å
O ×12 at 0.4947 0.2005 0.9501; neighbours 2 H at 0.97 Å, 1 Ni at 2.10 Å, 1 Li at 2.15 Å
O ×12 at 0.0242 0.8119 0.2296; neighbours 1 B at 1.45 Å, 1 P at 1.56 Å
O ×12 at 0.1434 0.5223 0.9559; neighbours 1 P at 1.51 Å, 1 Ni at 2.07 Å, 1 Li at 2.07 Å
O ×12 at 0.3234 0.9368 0.2140; neighbours 1 P at 1.50 Å, 1 Ni at 2.03 Å
O ×6 at 0.2263 0.1132 0.0833; neighbours 2 H at 0.96 Å, 1 Li at 1.95 Å
Volume 195.6 Å³ per formula unit, formation energy -972 kcal/mol

---

### Li3H2B5O10
Space group P4_32_12 (No. 96), 80 atoms in the conventional cell
Cell: a = 6.797 Å, c = 14.446 Å
Li ×8 at 0.8628 0.8498 0.0929; neighbours 5 O at 1.95–2.40 Å
Li ×4 at 0.8059 0.1941 0.2500; neighbours 6 O at 2.01–2.43 Å
B ×8 at 0.7535 0.4925 0.1437; neighbours 3 O at 1.35–1.37 Å
B ×8 at 0.7512 0.7398 0.2725; neighbours 4 O at 1.46–1.49 Å
B ×4 at 0.0627 0.9373 0.2500; neighbours 4 O at 1.46–1.48 Å
H ×8 at 0.5086 0.9055 0.2639; neighbours 1 O at 0.97 Å
O ×8 at 0.7776 0.3006 0.1211; neighbours 2 B at 1.35–1.47 Å, 1 Li at 2.01 Å
O ×8 at 0.8547 0.9048 0.2300; neighbours 2 B at 1.46 Å, 2 Li at 2.02 Å
O ×8 at 0.1769 0.8734 0.1678; neighbours 2 B at 1.37–1.48 Å, 2 Li at 1.98–2.40 Å
O ×8 at 0.8092 0.5493 0.2300; neighbours 2 B at 1.36–1.49 Å, 1 Li at 2.43 Å
O ×8 at 0.5384 0.7659 0.2613; neighbours 1 H at 0.97 Å, 1 B at 1.47 Å, 2 Li at 1.95–2.08 Å
Volume 166.9 Å³ per formula unit, formation energy -1148 kcal/mol